Crystal structures of CuS2 (computed, ±7 meV/atom)

1) R-3m, 51.0 Å³ per formula unit, relative energy 52 meV/atom; a = 3.648 Å, c = 13.281 Å
   Cu (0.667, 0.333, 0.833): 6 S at 2.42 Å
   S (0.333, 0.667, 0.744): 1 S at 2.05 Å, 3 Cu at 2.42 Å

2) Pnnm, 48.5 Å³ per formula unit, relative energy 6 meV/atom; a = 4.689 Å, b = 5.818 Å, c = 3.556 Å
   Cu (0.000, 0.500, 0.500): 6 S at 2.43 Å
   S (0.829, 0.895, 0.500): 1 S at 2.02 Å, 3 Cu at 2.43 Å

3) Pa-3, 47.7 Å³ per formula unit, relative energy 0 meV/atom; a = 5.756 Å
   Cu (0.500, 0.000, 0.500): 6 S at 2.44 Å
   S (0.899, 0.101, 0.601): 1 S at 2.02 Å, 3 Cu at 2.44 Å

---

Crystal structures of CuScSe2

A) P3m1, 83.1 Å³ per formula unit, relative energy 12 meV/atom
   Sc: 6 Se at 2.66–2.76 Å
   Cu: 4 Se at 2.38–2.44 Å
   Se: 1 Cu at 2.38 Å, 3 Sc at 2.66 Å
   Se: 3 Cu at 2.44 Å, 3 Sc at 2.76 Å

B) C2/m, 81.8 Å³ per formula unit, relative energy 0 meV/atom
   Sc: 6 Se at 2.68–2.74 Å
   Cu: 4 Se at 2.42–2.46 Å
   Se: 2 Cu at 2.42–2.46 Å, 3 Sc at 2.69–2.74 Å
   Se: 2 Cu at 2.43 Å, 3 Sc at 2.68–2.72 Å

C) P2_1/c, 82.0 Å³ per formula unit, relative energy 3 meV/atom
   Sc: 6 Se at 2.66–2.77 Å
   Sc: 6 Se at 2.69–2.73 Å
   Cu: 4 Se at 2.42–2.48 Å
   Cu: 4 Se at 2.42–2.46 Å
   Se: 2 Cu at 2.43 Å, 3 Sc at 2.69–2.72 Å
   Se: 2 Cu at 2.42 Å, 3 Sc at 2.69–2.77 Å
   Se: 2 Cu at 2.42–2.46 Å, 3 Sc at 2.69–2.73 Å
   Se: 2 Cu at 2.42–2.48 Å, 3 Sc at 2.66–2.71 Å

---

Crystal structures of CuSeO4 (±0.9 kcal/mol)

A) Pnma, 73.0 Å³ per formula unit, energy above the lowest 0.0 kcal/mol; a = 8.776 Å, b = 6.734 Å, c = 4.940 Å
   Cu (0.000, 0.000, 0.500): 6 O at 1.92–2.34 Å
   Se (0.185, 0.750, 0.952): 4 O at 1.62–1.68 Å
   O (0.629, 0.750, 0.236): 1 Se at 1.62 Å, 2 Cu at 2.34 Å
   O (0.369, 0.455, 0.304): 1 Se at 1.63 Å, 1 Cu at 1.92 Å
   O (0.625, 0.250, 0.076): 1 Se at 1.68 Å, 2 Cu at 2.04 Å
B) C2/c, 72.4 Å³ per formula unit, energy above the lowest 0.7 kcal/mol; a = 5.517 Å, b = 7.893 Å, c = 6.698 Å, β = 97.0 °
   Cu (0.500, 0.500, 0.000): 6 O at 1.94–2.43 Å
   Se (0.500, 0.850, 0.250): 4 O at 1.63–1.65 Å
   O (0.498, 0.742, 0.457): 1 Se at 1.63 Å, 1 Cu at 1.94 Å
   O (0.258, 0.026, 0.732): 1 Se at 1.65 Å, 2 Cu at 1.98–2.43 Å